Median bond lengths in relaxed crystals (calculated)

bond   neighbours  average length, median (Å)  average length, middle 80% (Å)  crystals  example
As–Te  3           2.69                        2.67–2.76                       10        As2Te3
As–Te  5           2.85                        2.83–2.89                       7         Ge4As2Te7
As–Te  6           2.87                        2.85–2.92                       6         GeAs4Te7

* * *

bond,neighbours,"average length, median (Å)","average length, middle 80% (Å)",crystals,example
Al(III)–F,6,1.80,1.79–1.81,103,MgAlF5

* * *

bond: Ag(I)–F, Ag(I)–F
neighbours: 4, 6
average length, median (Å): 2.35, 2.43
average length, middle 80% (Å): 2.34–2.65, 2.34–2.47
crystals: 5, 31
example: LiAgF2, Ag7Zr6F31

* * *

- As–Se: neighbours 3, average length, median 2.40 Å, average length, middle 80% 2.38–2.43 Å, crystals 51, example Ag3C3As2NSe5
- As–Se: neighbours 4, average length, median 2.32 Å, average length, middle 80% 2.32–2.38 Å, crystals 12, example Li3H36AsN12Se4